## Crystal structures (computed, machine-learned potential, ±3 kJ/mol per atom)

### Na3BiO4
Space group Cmmm (No. 65), 16 atoms in the conventional cell
Cell: a = 6.672 Å, b = 9.306 Å, c = 3.282 Å
Na ×4 at 0.7500 0.2500 0.5000; neighbours 6 O at 2.33–2.36 Å
Na ×2 at 0.5000 0.0000 0.0000; neighbours 6 O at 2.48–2.65 Å
Bi ×2 at 0.0000 0.0000 0.0000; neighbours 6 O at 2.01–2.21 Å
O ×4 at 0.7787 0.0000 0.5000; neighbours 2 Bi at 2.21 Å, 4 Na at 2.33–2.48 Å
O ×4 at 0.5000 0.7158 0.0000; neighbours 1 Bi at 2.01 Å, 5 Na at 2.36–2.65 Å
Volume 101.9 Å³ per formula unit, formation energy -1170 kJ/mol

### Sr2CaMoO6
Space group Fm-3m (No. 225), 40 atoms in the conventional cell
Cell: a = 8.209 Å
Sr ×8 at 0.7500 0.2500 0.7500; neighbours 12 O at 2.91 Å
Ca ×4 at 0.5000 0.5000 0.5000; neighbours 6 O at 2.21 Å
Mo ×4 at 0.5000 0.0000 0.5000; neighbours 6 O at 1.90 Å
O ×24 at 0.5000 0.2688 0.0000; neighbours 1 Mo at 1.90 Å, 1 Ca at 2.21 Å, 4 Sr at 2.91 Å
Volume 138.3 Å³ per formula unit, formation energy -2761 kJ/mol
Same arrangement of atoms: Sr2PrBiO6, Cs2KTlCl6, Ba2InOsO6, Sr2HoReO6

### Cs3Sb2I9
Space group P-3m1 (No. 164), 14 atoms in the conventional cell
Cell: a = 8.315 Å, c = 10.267 Å
Cs ×1 at 0.0000 0.0000 0.0000; neighbours 12 I at 4.16–4.23 Å
Cs ×2 at 0.6667 0.3333 0.6736; neighbours 12 I at 4.12–4.19 Å
Sb ×2 at 0.6667 0.3333 0.1911; neighbours 6 I at 2.86–3.10 Å
I ×3 at 0.5000 0.5000 0.0000; neighbours 2 Sb at 3.10 Å, 4 Cs at 4.12–4.16 Å
I ×6 at 0.1652 0.8348 0.6598; neighbours 1 Sb at 2.86 Å, 4 Cs at 4.16–4.23 Å
Volume 614.7 Å³ per formula unit, formation energy -1361 kJ/mol
Same arrangement of atoms: Rb3Sb2Br9

### Lu2Sb2O7
Space group P3_1 (No. 144), 66 atoms in the conventional cell
Cell: a = 7.355 Å, c = 18.087 Å
Lu ×3 at 0.0097 0.8159 0.6628; neighbours 8 O at 2.16–2.74 Å
Lu ×3 at 0.0009 0.8461 0.1684; neighbours 7 O at 2.15–2.51 Å
Lu ×3 at 0.2022 0.6953 0.0129; neighbours 7 O at 2.15–2.41 Å
Lu ×3 at 0.4910 0.3123 0.6583; neighbours 7 O at 2.19–2.74 Å
Sb ×3 at 0.9618 0.3215 0.1633; neighbours 5 O at 2.03–2.43 Å
Sb ×3 at 0.9645 0.2674 0.6618; neighbours 3 O at 1.97–2.10 Å
Sb ×3 at 0.1739 0.6514 0.5043; neighbours 6 O at 1.92–2.04 Å
Sb ×3 at 0.4730 0.3340 0.1649; neighbours 6 O at 1.90–2.02 Å
O ×3 at 0.0212 0.8540 0.2869; neighbours 1 Sb at 1.97 Å, 3 Lu at 2.15–2.38 Å
O ×3 at 0.0409 0.8359 0.8140; neighbours 2 Sb at 2.00–2.08 Å, 2 Lu at 2.32–2.74 Å
O ×3 at 0.0894 0.6137 0.4003; neighbours 1 Sb at 1.96 Å, 2 Lu at 2.20–2.31 Å
O ×3 at 0.0954 0.5030 0.8007; neighbours 2 Sb at 1.90 Å
O ×3 at 0.3463 0.9961 0.9412; neighbours 1 Sb at 2.03 Å, 3 Lu at 2.31–2.50 Å
O ×3 at 0.2213 0.6492 0.6095; neighbours 1 Sb at 1.94 Å, 2 Lu at 2.15–2.60 Å
O ×3 at 0.1670 0.6496 0.1451; neighbours 2 Sb at 2.04–2.14 Å, 2 Lu at 2.35–2.41 Å
O ×3 at 0.1402 0.1582 0.3827; neighbours 1 Sb at 2.07 Å, 3 Lu at 2.16–2.33 Å
O ×3 at 0.1822 0.2262 0.8692; neighbours 2 Sb at 1.98–2.43 Å, 2 Lu at 2.27–2.31 Å
O ×3 at 0.4157 0.3248 0.2746; neighbours 2 Sb at 2.02–2.10 Å, 2 Lu at 2.29–2.74 Å
O ×3 at 0.6500 0.6105 0.8571; neighbours 2 Sb at 1.99–2.01 Å, 1 Lu at 2.51 Å
O ×3 at 0.3343 0.9864 0.6974; neighbours 3 Lu at 2.16–2.24 Å, 1 Sb at 2.42 Å
O ×3 at 0.5017 0.2857 0.0594; neighbours 1 Sb at 1.97 Å, 2 Lu at 2.25–2.38 Å
O ×3 at 0.4955 0.2613 0.5320; neighbours 1 Sb at 1.97 Å, 2 Lu at 2.29–2.32 Å
Volume 141.2 Å³ per formula unit, formation energy -2822 kJ/mol